## Crystal structures (computed, machine-learned potential, ±1.2 kcal/mol per atom)

### LiMn2O3F
Space group C2/c (No. 15), 56 atoms in the conventional cell
Cell: a = 10.412 Å, b = 6.018 Å, c = 9.957 Å, β = 109.26 °
Li ×8 at 0.0520 0.2648 0.9107; neighbours 1 F at 1.85 Å, 3 O at 1.97–2.04 Å
Mn ×4 at 0.7500 0.2500 0.0000; neighbours 6 O at 1.95–2.19 Å
Mn ×8 at 0.2512 0.4812 0.2490; neighbours 4 O at 1.88–1.94 Å, 2 F at 2.17–2.22 Å
Mn ×4 at 0.5000 0.7252 0.2500; neighbours 4 O at 1.89–1.95 Å, 2 F at 2.20 Å
O ×8 at 0.3753 0.5057 0.1485; neighbours 3 Mn at 1.88–2.19 Å, 1 Li at 1.97 Å
O ×8 at 0.3709 0.0516 0.6416; neighbours 3 Mn at 1.94–1.96 Å, 1 Li at 2.04 Å
O ×8 at 0.6545 0.2319 0.1386; neighbours 3 Mn at 1.93–1.95 Å, 1 Li at 2.04 Å
F ×8 at 0.8785 0.2372 0.3930; neighbours 1 Li at 1.85 Å, 3 Mn at 2.17–2.22 Å
Volume 73.6 Å³ per formula unit, formation energy -374 kcal/mol

### CsSnS3
Space group P-1 (No. 2), 10 atoms in the conventional cell
Cell: a = 6.765 Å, b = 7.272 Å, c = 7.553 Å, α = 99.19 °, β = 114.46 °, γ = 108.41 °
Cs ×2 at 0.7670 0.8095 0.1419; neighbours 10 S at 3.48–4.52 Å
Sn ×2 at 0.2231 0.5138 0.4261; neighbours 5 S at 2.40–2.59 Å
S ×2 at 0.1719 0.6096 0.1158; neighbours 1 S at 2.10 Å, 1 Sn at 2.47 Å, 3 Cs at 3.54–3.73 Å
S ×2 at 0.7782 0.2969 0.2824; neighbours 2 Sn at 2.41–2.54 Å, 4 Cs at 3.48–4.52 Å
S ×2 at 0.3341 0.2315 0.4276; neighbours 2 Sn at 2.40–2.59 Å, 3 Cs at 3.52–4.01 Å
Volume 151.1 Å³ per formula unit, formation energy -101 kcal/mol

### Li2NiP2O7
Space group Imma (No. 74), 48 atoms in the conventional cell
Cell: a = 6.509 Å, b = 12.828 Å, c = 6.682 Å
Li ×8 at 0.7500 0.5250 0.7500; neighbours 4 O at 1.94–1.98 Å
Ni ×4 at 0.2500 0.2500 0.2500; neighbours 4 O at 1.87 Å
P ×8 at 0.5000 0.3580 0.5633; neighbours 4 O at 1.49–1.60 Å
O ×4 at 0.5000 0.2500 0.6830; neighbours 2 P at 1.60 Å
O ×8 at 0.0000 0.4454 0.7900; neighbours 1 P at 1.49 Å, 2 Li at 1.94 Å
O ×16 at 0.8058 0.6431 0.9333; neighbours 1 P at 1.53 Å, 1 Ni at 1.87 Å, 1 Li at 1.98 Å
Volume 139.5 Å³ per formula unit, formation energy -651 kcal/mol

### LiVF6
Space group Pna2_1 (No. 33), 32 atoms in the conventional cell
Cell: a = 9.271 Å, b = 8.368 Å, c = 4.743 Å
Li ×4 at 0.8873 0.4004 0.0113; neighbours 6 F at 1.94–2.11 Å
V ×4 at 0.8740 0.7606 0.0027; neighbours 6 F at 1.71–1.86 Å
F ×4 at 0.9745 0.5985 0.8189; neighbours 1 V at 1.86 Å, 2 Li at 1.94–2.06 Å
F ×4 at 0.0027 0.7484 0.2805; neighbours 1 V at 1.78 Å, 1 Li at 1.95 Å
F ×4 at 0.9799 0.8975 0.8308; neighbours 1 V at 1.71 Å
F ×4 at 0.7824 0.5947 0.1578; neighbours 1 V at 1.79 Å, 1 Li at 2.02 Å
F ×4 at 0.7702 0.8970 0.1903; neighbours 1 V at 1.74 Å, 1 Li at 2.11 Å
F ×4 at 0.7480 0.7603 0.7220; neighbours 1 V at 1.77 Å, 1 Li at 1.99 Å
Volume 92.0 Å³ per formula unit, formation energy -514 kcal/mol

### Ce3B2N4
Space group Immm (No. 71), 18 atoms in the conventional cell
Cell: a = 3.535 Å, b = 6.277 Å, c = 10.694 Å
Ce ×4 at 0.0000 0.0000 0.2003; neighbours 6 N at 2.45–2.54 Å
Ce ×2 at 0.5000 0.0000 0.5000; neighbours 8 N at 2.66 Å
B ×4 at 0.5000 0.8583 0.0000; neighbours 2 N at 1.48 Å, 1 B at 1.78 Å
N ×8 at 0.5000 0.7428 0.1203; neighbours 1 B at 1.48 Å, 5 Ce at 2.45–2.66 Å
Volume 118.6 Å³ per formula unit, formation energy -306 kcal/mol

### Pt9Ga3B4
Space group P-62c (No. 190), 32 atoms in the conventional cell
Cell: a = 8.720 Å, c = 6.396 Å
Ga ×6 at 0.4884 0.0448 0.7500; neighbours 9 Pt at 2.49–3.07 Å
B ×6 at 0.8194 0.0000 0.5000; neighbours 6 Pt at 2.14–2.29 Å
B ×2 at 0.6667 0.3333 0.2500; neighbours 6 Pt at 2.19 Å
Pt ×12 at 0.8126 0.5418 0.4820; neighbours 2 B at 2.14–2.19 Å, 4 Ga at 2.51–3.07 Å, 6 Pt at 2.80–2.97 Å
Pt ×6 at 0.9917 0.1775 0.7500; neighbours 4 B at 2.21–2.29 Å, 1 Ga at 2.49 Å, 8 Pt at 2.75–3.20 Å
Volume 210.6 Å³ per formula unit, formation energy -139 kcal/mol

## Crystal structures (±0.05 eV per atom)

Ba7Hg31
Space group P-6m2 (No. 187), 38 atoms in the conventional cell
Cell: a = 10.593 Å, c = 10.195 Å
Ba ×1 at 0.6667 0.3333 0.0000; neighbours 20 Hg at 3.55–3.91 Å
Ba ×1 at 0.0000 0.0000 0.0000; neighbours 20 Hg at 3.44–4.21 Å
Ba ×3 at 0.8317 0.6635 0.5000; neighbours 16 Hg at 3.38–3.84 Å, 4 Ba at 5.25–5.35 Å
Ba ×2 at 0.3333 0.6667 0.7944; neighbours 15 Hg at 3.40–3.57 Å, 1 Ba at 4.19 Å
Hg ×6 at 0.0620 0.6689 0.0000; neighbours 6 Hg at 2.85–3.18 Å, 4 Ba at 3.57–3.91 Å
Hg ×6 at 0.8368 0.6735 0.8331; neighbours 6 Hg at 2.95–3.24 Å, 3 Ba at 3.40–3.55 Å
Hg ×2 at 0.6667 0.3333 0.6481; neighbours 4 Hg at 2.85–3.02 Å, 4 Ba at 3.38–3.59 Å
Hg ×2 at 0.0000 0.0000 0.6512; neighbours 4 Hg at 2.90–3.08 Å, 4 Ba at 3.45–3.56 Å
Hg ×6 at 0.9608 0.4804 0.7384; neighbours 6 Hg at 2.85–3.18 Å, 4 Ba at 3.46–3.79 Å
Hg ×6 at 0.1559 0.8441 0.6968; neighbours 3 Hg at 2.90–3.24 Å, 4 Ba at 3.40–4.21 Å
Hg ×3 at 0.1371 0.5685 0.5000; neighbours 4 Hg at 2.92–3.12 Å, 4 Ba at 3.50–3.84 Å
Volume 990.7 Å³ per formula unit, formation energy -16.33 eV per formula unit

Dy5Sc5Ir8Si20
Space group Amm2 (No. 38), 76 atoms in the conventional cell
Cell: a = 4.148 Å, b = 17.536 Å, c = 17.562 Å
Dy ×2 at 0.0000 0.5000 0.8844; neighbours 10 Si at 3.13–3.22 Å, 4 Ir at 3.17 Å, 4 Sc at 3.65–4.06 Å, 2 Dy at 4.15 Å
Dy ×4 at 0.0000 0.8840 0.9999; neighbours 10 Si at 3.13–3.22 Å, 4 Ir at 3.17 Å, 3 Sc at 3.66–3.71 Å, 3 Dy at 4.07–4.15 Å
Dy ×4 at 0.5000 0.2504 0.2494; neighbours 12 Si at 2.84–3.24 Å, 4 Ir at 3.06–3.08 Å, 2 Dy at 4.15 Å
Sc ×2 at 0.0000 0.5000 0.3263; neighbours 8 Si at 2.79–2.95 Å, 4 Ir at 2.99 Å, 2 Dy at 3.67 Å, 3 Sc at 3.70–4.15 Å
Sc ×2 at 0.0000 0.5000 0.6729; neighbours 8 Si at 2.79–2.95 Å, 4 Ir at 2.99 Å, 3 Dy at 3.66–3.71 Å, 2 Sc at 4.15 Å
Sc ×4 at 0.0000 0.6723 0.0009; neighbours 8 Si at 2.78–2.97 Å, 4 Ir at 2.98 Å, 3 Sc at 3.63–4.15 Å, 2 Dy at 3.65–3.71 Å
Sc ×2 at 0.0000 0.5000 0.1155; neighbours 10 Si at 3.12–3.15 Å, 4 Ir at 3.15 Å, 5 Sc at 3.63–4.15 Å, 1 Dy at 4.06 Å
Si ×2 at 0.5000 0.5000 0.4327; neighbours 1 Si at 2.36 Å, 2 Ir at 2.39 Å, 2 Sc at 2.79 Å, 4 Dy at 3.14 Å
Si ×2 at 0.5000 0.5000 0.5669; neighbours 1 Si at 2.36 Å, 2 Ir at 2.39 Å, 2 Sc at 2.79 Å, 4 Dy at 3.13 Å
Si ×4 at 0.5000 0.5664 0.0003; neighbours 1 Si at 2.33 Å, 2 Ir at 2.37–2.40 Å, 4 Sc at 2.78–3.12 Å, 2 Dy at 3.13 Å
Si ×4 at 0.5000 0.2344 0.0674; neighbours 1 Si at 2.36 Å, 2 Ir at 2.39–2.45 Å, 2 Sc at 2.89 Å, 3 Dy at 3.16–3.21 Å
Si ×4 at 0.5000 0.7664 0.9330; neighbours 1 Si at 2.36 Å, 2 Ir at 2.39–2.43 Å, 2 Sc at 2.91 Å, 3 Dy at 3.15–3.24 Å
Si ×4 at 0.5000 0.4327 0.7665; neighbours 1 Si at 2.36 Å, 2 Ir at 2.39–2.44 Å, 2 Sc at 2.90 Å, 3 Dy at 3.16–3.23 Å
Si ×4 at 0.5000 0.5667 0.2328; neighbours 1 Si at 2.34 Å, 2 Ir at 2.36–2.45 Å, 4 Sc at 2.89–3.15 Å, 1 Dy at 3.22 Å
Si ×4 at 0.0000 0.3287 0.1694; neighbours 2 Ir at 2.36 Å, 2 Dy at 2.86 Å, 2 Sc at 2.96–3.15 Å
Si ×4 at 0.0000 0.6761 0.8320; neighbours 2 Ir at 2.36 Å, 3 Dy at 2.85–3.22 Å, 1 Sc at 2.97 Å
Si ×4 at 0.0000 0.3316 0.6752; neighbours 2 Ir at 2.36 Å, 3 Dy at 2.84–3.21 Å, 1 Sc at 2.95 Å
Si ×4 at 0.0000 0.6683 0.3244; neighbours 2 Ir at 2.36 Å, 3 Dy at 2.84–3.22 Å, 1 Sc at 2.95 Å
Ir ×4 at 0.5000 0.3651 0.1167; neighbours 5 Si at 2.36–2.45 Å, 4 Sc at 2.98–3.15 Å, 1 Dy at 3.08 Å
Ir ×4 at 0.5000 0.6368 0.8833; neighbours 5 Si at 2.36–2.43 Å, 2 Sc at 2.99 Å, 3 Dy at 3.08–3.17 Å
Ir ×4 at 0.5000 0.3828 0.6368; neighbours 5 Si at 2.36–2.44 Å, 2 Sc at 2.99 Å, 3 Dy at 3.06–3.17 Å
Ir ×4 at 0.5000 0.6169 0.3628; neighbours 5 Si at 2.36–2.45 Å, 2 Sc at 2.99 Å, 3 Dy at 3.06–3.18 Å
Volume 638.7 Å³ per formula unit, formation energy -34.35 eV per formula unit